## Relaxed crystal structures (calculated, from a machine-learned potential, ±5 kJ/mol per atom)

### MgZnCo4S8
Space group C2/m (No. 12), 28 atoms in the conventional cell
Cell: a = 11.517 Å, b = 6.740 Å, c = 7.010 Å, β = 124.64 °
Mg ×2 at 0.0000 0.0000 0.0000; neighbours 6 S at 2.49–2.60 Å
Zn ×2 at 0.5000 0.0000 0.0000; neighbours 6 S at 2.44–2.58 Å
Co ×4 at 0.7500 0.2500 0.5000; neighbours 6 S at 2.24–2.27 Å
Co ×2 at 0.0000 0.5000 0.5000; neighbours 6 S at 2.28 Å
Co ×2 at 0.0000 0.0000 0.5000; neighbours 6 S at 2.30–2.32 Å
S ×8 at 0.5142 0.7517 0.2930; neighbours 3 Co at 2.24–2.30 Å, 1 Zn at 2.58 Å, 1 Mg at 2.60 Å
S ×4 at 0.7450 0.5000 0.7095; neighbours 3 Co at 2.26–2.32 Å, 1 Zn at 2.44 Å
S ×4 at 0.2599 0.0000 0.2920; neighbours 3 Co at 2.27 Å, 1 Mg at 2.49 Å
Volume 223.9 Å³ per formula unit, formation energy -817 kJ/mol

### ZnO
Space group P1 (No. 1), 80 atoms in the conventional cell
Cell: a = 9.220 Å, b = 10.483 Å, c = 10.778 Å, α = 78.83 °, β = 84.17 °, γ = 89.97 °
Zn: neighbours 3 to 4 O at 1.86–2.29 Å
O: neighbours 2 to 5 Zn at 1.86–2.29 Å, 0 to 1 O at 1.53 Å
Volume 25.4 Å³ per formula unit, formation energy -298 kJ/mol

### NpI2O6
Space group P4_2/n (No. 86), 36 atoms in the conventional cell, origin choice 2
Cell: a = 13.319 Å, c = 4.832 Å
Np ×4 at 0.0000 0.5000 0.5000; neighbours 6 O at 1.80–2.26 Å
I ×8 at 0.7742 0.9990 0.5056; neighbours 2 O at 1.87 Å
O ×8 at 0.3413 0.4837 0.1561; neighbours 1 I at 1.87 Å, 1 Np at 2.26 Å
O ×8 at 0.9399 0.5489 0.1951; neighbours 1 Np at 1.80 Å
O ×8 at 0.8486 0.4596 0.6607; neighbours 1 I at 1.88 Å, 1 Np at 2.23 Å
Volume 214.3 Å³ per formula unit, formation energy -1122 kJ/mol

### TiNi2Al
Space group Fm-3m (No. 225), 16 atoms in the conventional cell
Cell: a = 5.876 Å
Ti ×4 at 0.0000 0.0000 0.0000; neighbours 8 Ni at 2.54 Å, 6 Al at 2.94 Å
Al ×4 at 0.0000 0.0000 0.5000; neighbours 8 Ni at 2.54 Å, 6 Ti at 2.94 Å
Ni ×8 at 0.7500 0.2500 0.7500; neighbours 4 Al at 2.54 Å, 4 Ti at 2.54 Å, 6 Ni at 2.94 Å
Volume 50.7 Å³ per formula unit, formation energy -239 kJ/mol

### La6Mn9Al5
Space group I4/mcm (No. 140), 80 atoms in the conventional cell
Cell: a = 8.412 Å, c = 23.856 Å
La ×16 at 0.6692 0.1692 0.1907; neighbours 1 Mn at 3.21 Å, 5 Al at 3.35–3.43 Å, 10 La at 3.42–4.42 Å
La ×8 at 0.5000 0.5000 0.1084; neighbours 8 Mn at 3.18–3.35 Å, 5 Al at 3.37 Å, 5 La at 3.69–5.17 Å
Mn ×16 at 0.0685 0.2095 0.5000; neighbours 9 Mn at 2.51–3.71 Å, 2 Al at 2.73 Å, 2 La at 3.18 Å
Mn ×16 at 0.6743 0.1743 0.0563; neighbours 6 Mn at 2.47–2.68 Å, 3 Al at 2.63–2.68 Å, 3 La at 3.21–3.35 Å
Mn ×4 at 0.5000 0.0000 0.0000; neighbours 8 Mn at 2.47–2.51 Å, 4 Al at 2.68 Å
Al ×16 at 0.1188 0.6188 0.0952; neighbours 6 Mn at 2.63–2.73 Å, 1 Al at 2.83 Å, 5 La at 3.35–3.40 Å
Al ×4 at 0.5000 0.5000 0.2500; neighbours 10 La at 3.38–3.43 Å
Volume 422.0 Å³ per formula unit, formation energy -373 kJ/mol

### K3Hf2Se11
Space group P1 (No. 1), 128 atoms in the conventional cell
Cell: a = 10.446 Å, b = 13.040 Å, c = 29.145 Å, α = 85.35 °, β = 88.92 °, γ = 81.29 °
K: neighbours 7 to 11 Se at 3.02–4.22 Å
Hf: neighbours 5 to 7 Se at 2.42–3.53 Å
Se: neighbours 0 to 2 Se at 2.30–2.86 Å, 0 to 2 Hf at 2.42–3.53 Å, 0 to 5 K at 3.02–4.22 Å
Volume 488.9 Å³ per formula unit, formation energy -1400 kJ/mol

### Mn12Ge4N3
Space group P4/m (No. 83), 19 atoms in the conventional cell
Cell: a = 5.328 Å, c = 7.916 Å
Mn ×4 at 0.3178 0.1820 0.5000; neighbours 2 N at 1.95 Å, 4 Ge at 2.55–3.22 Å, 9 Mn at 2.74–2.80 Å
Mn ×4 at 0.7453 0.7437 0.0000; neighbours 1 N at 1.93 Å, 4 Ge at 2.60 Å, 8 Mn at 2.61–2.76 Å
Mn ×2 at 0.5000 0.5000 0.2470; neighbours 1 N at 2.00 Å, 4 Ge at 2.67 Å, 8 Mn at 2.69–2.80 Å
Mn ×2 at 0.0000 0.0000 0.7509; neighbours 2 N at 1.97 Å, 4 Ge at 2.67 Å, 8 Mn at 2.76–2.78 Å
Ge ×4 at 0.0000 0.5000 0.2279; neighbours 12 Mn at 2.55–3.22 Å
N ×1 at 0.0000 0.0000 0.5000; neighbours 6 Mn at 1.95–1.99 Å
N ×1 at 0.0000 0.0000 0.0000; neighbours 6 Mn at 1.93–1.97 Å
N ×1 at 0.5000 0.5000 0.5000; neighbours 6 Mn at 1.95–2.00 Å
Volume 224.7 Å³ per formula unit, formation energy -471 kJ/mol

### Ba3Yb
Space group Pm-3m (No. 221), 4 atoms in the conventional cell
Cell: a = 6.116 Å
Ba ×3 at 0.0000 0.5000 0.5000; neighbours 8 Ba at 4.32 Å, 4 Yb at 4.32 Å
Yb ×1 at 0.0000 0.0000 0.0000; neighbours 12 Ba at 4.32 Å
Volume 228.7 Å³ per formula unit, formation energy 13 kJ/mol

* * *

## Relaxed crystal structures (±0.05 eV per atom)

### Mg2Ce
Space group C2/m (No. 12), 12 atoms in the conventional cell
Cell: a = 11.555 Å, b = 3.379 Å, c = 8.145 Å, β = 106.00 °
Ce ×4 at 0.3491 0.0000 0.9539
Mg ×4 at 0.1821 0.5000 0.6067
Mg ×4 at 0.4829 0.5000 0.6956
Volume 76.4 Å³ per formula unit, formation energy −0.15 eV per formula unit

### NdRh2B2C
Space group I4/mmm (No. 139), 12 atoms in the conventional cell
Cell: a = 3.819 Å, c = 10.229 Å
Nd ×2 at 0.0000 0.0000 0.0000
B ×4 at 0.5000 0.5000 0.1461
Rh ×4 at 0.5000 0.0000 0.2500
C ×2 at 0.0000 0.0000 0.5000
Volume 74.6 Å³ per formula unit, formation energy −3.69 eV per formula unit
Same arrangement of atoms: PrPt2B2C, ThPt2B2C, SmRh2B2C, LaPt2B2C

### CaEuFeSbO6
Space group F-43m (No. 216), 40 atoms in the conventional cell
Cell: a = 7.848 Å
Ca ×4 at 0.0000 0.0000 0.0000
Eu ×4 at 0.0000 0.0000 0.5000
Fe ×4 at 0.2500 0.7500 0.2500
Sb ×4 at 0.7500 0.7500 0.2500
O ×24 at 0.0019 0.2500 0.2500
Volume 120.8 Å³ per formula unit, formation energy −24.20 eV per formula unit
Same arrangement of atoms: BaSrNiWO6, BaCaYNbO6, KEuYWO6, BaCaHfWO6